## Polymorphs of Na2MgNi2O4 (calculated, from a machine-learned potential, ±7 meV/atom)

A) Cm, 103.8 Å³ per formula unit, relative energy 0 meV/atom
   Na: 4 to 6 O at 2.21–2.93 Å
   Mg: 4 O at 1.93–2.05 Å
   Ni: 3 to 6 O at 1.85–2.25 Å
   O: 0 to 3 Mg at 1.93–2.05 Å, 1 to 3 Na at 2.21–2.93 Å, 0 to 3 Ni at 1.85–2.25 Å

B) Cm, 99.1 Å³ per formula unit, relative energy 47 meV/atom
   Na: 6 O at 2.31–2.52 Å
   Mg: 3 O at 1.91 Å
   Ni: 3 to 6 O at 1.92–2.17 Å
   O: 0 to 3 Ni at 1.92–2.17 Å, 3 Na at 2.31–2.52 Å, 0 to 3 Mg at 1.91 Å

## Polymorphs of Na2MgPr2Ti2O8 (±10 kJ/mol)

a) Cm, 211.1 Å³ per formula unit, relative energy 0.0 kJ/mol; a = 5.143 Å, b = 5.142 Å, c = 16.167 Å, β = 99.1 °
   Na: 5 O at 2.27–2.58 Å
   Pr: 5 to 9 O at 2.27–2.63 Å
   Mg: 4 O at 2.13 Å
   Ti: 5 to 6 O at 1.76–2.78 Å
   O: 0 to 2 Ti at 1.76–2.78 Å, 0 to 2 Mg at 2.13 Å, 0 to 5 Pr at 2.27–2.63 Å, 0 to 5 Na at 2.27–2.58 Å

b) C2, 184.1 Å³ per formula unit, relative energy 33.2 kJ/mol; a = 5.632 Å, b = 5.546 Å, c = 11.802 Å, β = 92.6 °
   Na: 6 O at 2.19–2.69 Å
   Pr: 9 O at 2.26–2.91 Å
   Mg: 4 O at 1.99–2.23 Å
   Ti: 6 O at 1.97–2.15 Å
   O: 1 to 2 Ti at 1.97–2.15 Å, 0 to 3 Na at 2.19–2.69 Å, 0 to 5 Pr at 2.26–2.91 Å, 0 to 2 Mg at 1.99–2.23 Å

c) P-4m2, 222.9 Å³ per formula unit, relative energy 139.7 kJ/mol; a = 3.619 Å, c = 17.019 Å
   Na: 5 O at 2.29–2.57 Å
   Pr: 8 O at 2.47–2.60 Å
   Ti: 6 O at 1.76–2.69 Å
   O: 1 to 2 Ti at 1.76–2.69 Å, 0 to 4 Pr at 2.47–2.60 Å, 0 to 5 Na at 2.29–2.57 Å

d) P4mm, 216.5 Å³ per formula unit, relative energy 12.5 kJ/mol; a = 3.643 Å, c = 16.312 Å
   Na: 5 O at 2.28–2.59 Å
   Pr: 5 to 9 O at 2.25–2.63 Å
   Mg: 4 O at 2.10 Å
   Ti: 5 to 6 O at 1.75–2.75 Å
   O: 0 to 2 Ti at 1.75–2.75 Å, 0 to 2 Mg at 2.10 Å, 0 to 5 Pr at 2.25–2.63 Å, 0 to 5 Na at 2.28–2.59 Å

## Polymorphs of Na2MgSb2O6 (±7 kJ/mol)

1) C2, 147.1 Å³ per formula unit, relative energy 0.9 kJ/mol; a = 5.246 Å, b = 11.109 Å, c = 5.336 Å, β = 108.9 °
   Na: 6 O at 2.23–2.70 Å
   Mg: 6 O at 2.03–2.28 Å
   Sb: 4 to 6 O at 1.93–2.15 Å
   O: 1 to 2 Sb at 1.93–2.15 Å, 1 Mg at 2.03–2.28 Å, 2 Na at 2.23–2.70 Å
2) R3, 143.9 Å³ per formula unit, relative energy 32.6 kJ/mol; a = 5.467 Å, c = 16.680 Å
   Na: 6 O at 2.37–2.58 Å
   Mg: 6 O at 2.02–2.22 Å
   Sb: 6 O at 1.99–2.31 Å
   O: 2 Sb at 1.99–2.31 Å, 1 Mg at 2.02–2.22 Å, 2 Na at 2.37–2.58 Å
3) P1, 149.9 Å³ per formula unit, relative energy 0.0 kJ/mol; a = 5.638 Å, b = 5.781 Å, c = 5.842 Å, α = 97.6 °, β = 117.1 °, γ = 109.8 °
   Na: 5 to 6 O at 2.23–3.03 Å
   Mg: 5 O at 2.01–2.18 Å
   Sb: 4 to 6 O at 1.90–2.21 Å
   O: 1 to 2 Sb at 1.90–2.21 Å, 0 to 1 Mg at 2.01–2.18 Å, 1 to 2 Na at 2.23–3.03 Å

## Polymorphs of Na2MgSi5O12 (±7 meV/atom)

a) P2/c, 200.7 Å³ per formula unit, relative energy 0 meV/atom
   Na: 8 O at 2.32–2.92 Å
   Mg: 6 O at 1.98–2.20 Å
   Si: 4 to 6 O at 1.57–1.82 Å
   O: 1 to 2 Si at 1.57–1.82 Å, 1 to 2 Na at 2.32–2.92 Å, 0 to 1 Mg at 1.98–2.20 Å

b) I4_1/acd, 182.9 Å³ per formula unit, relative energy 64 meV/atom
   Na: 8 O at 2.24–2.42 Å
   Mg: 8 O at 2.14–2.38 Å
   Si: 4 to 6 O at 1.62–1.80 Å
   O: 2 Si at 1.62–1.80 Å, 0 to 1 Mg at 2.14–2.38 Å, 1 to 2 Na at 2.24–2.42 Å